# Crystal structure (computed, machine-learned potential, ±0.7 kcal/mol per atom)

MoWTe4
Space group P3m1 (No. 156), 12 atoms in the conventional cell
Cell: a = 3.508 Å, c = 37.586 Å
Te ×1 at 0.6667 0.3333 0.3309; neighbours 3 W at 2.72 Å
Te ×1 at 0.6667 0.3333 0.7030; neighbours 3 W at 2.71 Å
Te ×1 at 0.0000 0.0000 0.0486; neighbours 3 Mo at 2.71 Å
Te ×1 at 0.0000 0.0000 0.4207; neighbours 3 Mo at 2.71 Å
Te ×1 at 0.0000 0.0000 0.1446; neighbours 3 Mo at 2.71 Å
Te ×1 at 0.0000 0.0000 0.5168; neighbours 3 Mo at 2.71 Å
Te ×1 at 0.6667 0.3333 0.2345; neighbours 3 W at 2.72 Å
Te ×1 at 0.6667 0.3333 0.6067; neighbours 3 W at 2.72 Å
Mo ×1 at 0.6667 0.3333 0.0966; neighbours 6 Te at 2.71 Å, 6 Mo at 3.51 Å
Mo ×1 at 0.6667 0.3333 0.4688; neighbours 6 Te at 2.71 Å, 6 Mo at 3.51 Å
W ×1 at 0.0000 0.0000 0.2827; neighbours 6 Te at 2.72 Å, 6 W at 3.51 Å
W ×1 at 0.0000 0.0000 0.6549; neighbours 6 Te at 2.71 Å, 6 W at 3.51 Å
Volume 200.3 Å³ per formula unit, formation energy -30 kcal/mol

# Crystal structure (±0.03 eV per atom)

Na2Sb4O11
Space group C2 (No. 5), 68 atoms in the conventional cell
Cell: a = 19.370 Å, b = 7.558 Å, c = 7.159 Å, β = 95.31 °
Na ×4 at 0.0196 0.1090 0.2695
Na ×4 at 0.2384 0.4996 0.0873
Sb ×4 at 0.0766 0.4995 0.6204
Sb ×4 at 0.0712 0.4979 0.0991
Sb ×4 at 0.1738 0.7558 0.4367
Sb ×4 at 0.1737 0.2368 0.4392
O ×4 at 0.0228 0.4942 0.3440
O ×4 at 0.0888 0.7498 0.5701
O ×4 at 0.0854 0.2435 0.5687
O ×4 at 0.1189 0.4906 0.8716
O ×4 at 0.1341 0.6817 0.1891
O ×4 at 0.1258 0.2975 0.1957
O ×4 at 0.1674 0.4945 0.5126
O ×4 at 0.1564 0.9964 0.3607
O ×4 at 0.2365 0.2033 0.6663
O ×4 at 0.2377 0.7890 0.6656
O ×2 at 0.5000 0.1648 0.0000
O ×2 at 0.5000 0.8218 0.0000
Volume 260.9 Å³ per formula unit, formation energy -28.34 eV per formula unit